Crystal structures (calculated, ±0.05 eV per atom)

### Sr2Au3Cd
Space group Cm (No. 8), 12 atoms in the conventional cell
Cell: a = 11.013 Å, b = 4.741 Å, c = 7.517 Å, β = 131.20 °
Sr ×2; neighbours 9 Au at 3.23–3.61 Å, 3 Cd at 3.39–3.50 Å, 6 Sr at 3.78–4.74 Å
Sr ×2; neighbours 9 Au at 3.24–3.58 Å, 3 Cd at 3.29–3.41 Å, 6 Sr at 3.78–4.74 Å
Cd ×2; neighbours 4 Au at 2.77–2.92 Å, 6 Sr at 3.29–3.50 Å
Au ×2; neighbours 1 Cd at 2.79 Å, 3 Au at 2.81–3.04 Å, 6 Sr at 3.31–3.52 Å
Au ×2; neighbours 2 Cd at 2.77 Å, 2 Au at 2.79–3.04 Å, 6 Sr at 3.23–3.58 Å
Au ×2; neighbours 3 Au at 2.79–2.81 Å, 1 Cd at 2.92 Å, 6 Sr at 3.24–3.61 Å
Volume 147.7 Å³ per formula unit, formation energy -3.44 eV per formula unit

---

### TbAuCd
Space group P-62m (No. 189), 9 atoms in the conventional cell
Cell: a = 7.681 Å, c = 3.896 Å
Tb ×3; neighbours 5 Au at 3.04–3.11 Å, 6 Cd at 3.23–3.35 Å, 6 Tb at 3.90–4.05 Å
Cd ×3; neighbours 4 Au at 2.79–2.88 Å, 6 Tb at 3.23–3.35 Å, 2 Cd at 3.47 Å
Au ×2; neighbours 3 Cd at 2.88 Å, 6 Tb at 3.04 Å
Au ×1; neighbours 6 Cd at 2.79 Å, 3 Tb at 3.11 Å
Volume 66.3 Å³ per formula unit, formation energy -2.02 eV per formula unit
Same arrangement of atoms: DyPtSn, TbNiIn, HoNiIn, MgYAu